Relaxed crystal structures (calculated, machine-learned potential, ±0.05 eV per atom)

### SrAlGeH
Space group P3m1 (No. 156), 4 atoms in the conventional cell
Cell: a = 4.222 Å, c = 4.935 Å
Sr ×1; neighbours 3 H at 2.49 Å, 6 Ge at 3.26–3.69 Å
Al ×1; neighbours 1 H at 1.73 Å, 3 Ge at 2.49 Å
Ge ×1; neighbours 3 Al at 2.49 Å, 6 Sr at 3.26–3.69 Å
H ×1; neighbours 1 Al at 1.73 Å, 3 Sr at 2.49 Å
Volume 76.2 Å³ per formula unit, formation energy -2.36 eV per formula unit
Same arrangement of atoms: CaGaSiH, SrGaSiH

---

### Ho8Al3Ge9
Space group C2/m (No. 12), 40 atoms in the conventional cell
Cell: a = 10.420 Å, b = 4.037 Å, c = 19.975 Å, β = 100.30 °
Ho ×4; neighbours 6 Ge at 2.99 Å, 4 Al at 3.17–3.48 Å, 7 Ho at 3.63–4.04 Å
Ho ×4; neighbours 9 Ge at 2.95–3.71 Å, 1 Al at 3.58 Å, 8 Ho at 3.67–4.50 Å
Ho ×4; neighbours 7 Ge at 2.97–3.59 Å, 3 Al at 3.21–3.46 Å, 7 Ho at 3.63–4.04 Å
Ho ×4; neighbours 6 Ge at 2.99–3.01 Å, 4 Al at 3.19–3.46 Å, 7 Ho at 3.63–4.04 Å
Al ×4; neighbours 4 Ge at 2.62 Å, 8 Ho at 3.17–3.58 Å
Al ×2; neighbours 4 Ge at 2.62 Å, 8 Ho at 3.19–3.48 Å
Ge ×4; neighbours 1 Ge at 2.55 Å, 2 Al at 2.63 Å, 6 Ho at 2.99–3.01 Å
Ge ×4; neighbours 3 Ge at 2.56–2.79 Å, 6 Ho at 2.95–3.01 Å
Ge ×4; neighbours 1 Ge at 2.56 Å, 2 Al at 2.62 Å, 6 Ho at 2.97–3.05 Å
Ge ×4; neighbours 1 Ge at 2.55 Å, 2 Al at 2.62 Å, 6 Ho at 2.99–3.01 Å
Ge ×2; neighbours 4 Ge at 2.79 Å, 8 Ho at 3.02–3.71 Å
Volume 413.4 Å³ per formula unit, formation energy -16.45 eV per formula unit